## Relaxed crystal structures (calculated, machine-learned potential, ±0.05 eV per atom)

### Dy2ZnIn
Space group Fm-3m (No. 225), 16 atoms in the conventional cell
Cell: a = 7.276 Å
Dy ×8 at 0.7500 0.2500 0.7500; neighbours 4 In at 3.15 Å, 4 Zn at 3.15 Å, 6 Dy at 3.64 Å
Zn ×4 at 0.5000 0.5000 0.5000; neighbours 8 Dy at 3.15 Å
In ×4 at 0.0000 0.0000 0.0000; neighbours 8 Dy at 3.15 Å
Volume 96.3 Å³ per formula unit, formation energy -1.95 eV per formula unit

### LiMg14HfO15
Space group Pmm2 (No. 25), 31 atoms in the conventional cell
Cell: a = 4.224 Å, b = 8.463 Å, c = 8.469 Å
Li ×1 at 0.0000 0.0000 0.0112; neighbours 5 O at 2.07–2.19 Å
Hf ×1 at 0.0000 0.5000 0.4994; neighbours 6 O at 2.11–2.14 Å
Mg ×1 at 0.0000 0.5000 0.9998; neighbours 6 O at 2.05–2.11 Å
Mg ×1 at 0.0000 0.0000 0.4976; neighbours 5 O at 2.05–2.11 Å
Mg ×2 at 0.5000 0.7577 0.9998; neighbours 6 O at 2.05–2.18 Å
Mg ×2 at 0.5000 0.7604 0.4994; neighbours 6 O at 2.03–2.20 Å
Mg ×1 at 0.5000 0.0000 0.7580; neighbours 4 O at 2.05–2.21 Å
Mg ×1 at 0.5000 0.5000 0.7600; neighbours 6 O at 2.03–2.21 Å
Mg ×1 at 0.5000 0.0000 0.2421; neighbours 6 O at 2.05–2.16 Å
Mg ×1 at 0.5000 0.5000 0.2390; neighbours 6 O at 2.03–2.21 Å
Mg ×2 at 0.0000 0.7597 0.7609; neighbours 5 O at 2.03–2.23 Å
Mg ×2 at 0.0000 0.7598 0.2391; neighbours 6 O at 2.03–2.20 Å
O ×1 at 0.0000 0.5000 0.7523; neighbours 5 Mg at 2.10–2.20 Å, 1 Hf at 2.14 Å
O ×1 at 0.0000 0.0000 0.2560; neighbours 5 Mg at 2.04–2.12 Å, 1 Li at 2.07 Å
O ×1 at 0.0000 0.5000 0.2466; neighbours 5 Mg at 2.09–2.20 Å, 1 Hf at 2.14 Å
O ×2 at 0.5000 0.7469 0.7480; neighbours 6 Mg at 2.09–2.14 Å
O ×2 at 0.5000 0.7482 0.2509; neighbours 6 Mg at 2.10–2.13 Å
O ×1 at 0.5000 0.0000 0.0002; neighbours 4 Mg at 2.05 Å, 2 Li at 2.11 Å
O ×1 at 0.5000 0.5000 0.9996; neighbours 6 Mg at 2.03–2.18 Å
O ×1 at 0.5000 0.0000 0.4968; neighbours 6 Mg at 2.03–2.21 Å
O ×1 at 0.5000 0.5000 0.4996; neighbours 2 Hf at 2.11 Å, 4 Mg at 2.20 Å
O ×2 at 0.0000 0.7418 0.0001; neighbours 5 Mg at 2.03–2.12 Å, 1 Li at 2.19 Å
O ×2 at 0.0000 0.7528 0.4977; neighbours 5 Mg at 2.09–2.23 Å, 1 Hf at 2.14 Å
Volume 302.7 Å³ per formula unit, formation energy -89.21 eV per formula unit

### Y2CdGe2
Space group P4/mbm (No. 127), 10 atoms in the conventional cell
Cell: a = 7.232 Å, c = 4.175 Å
Y ×4 at 0.6775 0.1775 0.5000; neighbours 6 Ge at 2.92–3.04 Å, 4 Cd at 3.38 Å, 7 Y at 3.63–4.18 Å
Cd ×2 at 0.5000 0.5000 0.0000; neighbours 4 Ge at 2.87 Å, 8 Y at 3.38 Å
Ge ×4 at 0.1226 0.6226 0.0000; neighbours 1 Ge at 2.51 Å, 2 Cd at 2.87 Å, 6 Y at 2.92–3.04 Å
Volume 109.2 Å³ per formula unit, formation energy -4.14 eV per formula unit

### Eu3Sb5O12
Space group I-43m (No. 217), 80 atoms in the conventional cell
Cell: a = 10.837 Å
Eu ×12 at 0.5000 0.7500 0.0000; neighbours 8 O at 2.28–2.62 Å
Sb ×12 at 0.0000 0.0000 0.2801; neighbours 4 O at 1.95–2.21 Å
Sb ×8 at 0.2559 0.7441 0.2559; neighbours 3 O at 2.00 Å
O ×24 at 0.9009 0.3928 0.9009; neighbours 1 Sb at 1.95 Å, 2 Eu at 2.28 Å
O ×24 at 0.1387 0.8613 0.3368; neighbours 2 Sb at 2.00–2.21 Å, 2 Eu at 2.62 Å
Volume 318.2 Å³ per formula unit, formation energy -46.20 eV per formula unit

### Tm2RuIr
Space group Fm-3m (No. 225), 16 atoms in the conventional cell
Cell: a = 6.671 Å
Tm ×8 at 0.7500 0.2500 0.7500; neighbours 4 Ru at 2.89 Å, 4 Ir at 2.89 Å, 18 Tm at 3.34–4.72 Å
Ir ×4 at 0.5000 0.0000 0.0000; neighbours 8 Tm at 2.89 Å, 6 Ru at 3.34 Å
Ru ×4 at 0.0000 0.0000 0.0000; neighbours 8 Tm at 2.89 Å, 6 Ir at 3.34 Å
Volume 74.2 Å³ per formula unit, formation energy -2.67 eV per formula unit

### Na4B4Sb2SO16
Space group Fddd (No. 70), 216 atoms in the conventional cell, origin choice 2
Cell: a = 13.718 Å, b = 13.808 Å, c = 14.163 Å
Na ×16 at 0.1250 0.9183 0.6250; neighbours 6 O at 2.32–2.49 Å
Na ×16 at 0.9178 0.1250 0.6250; neighbours 6 O at 2.31–2.54 Å
B ×32 at 0.9644 0.9626 0.7902; neighbours 3 O at 1.37 Å
Sb ×16 at 0.2500 0.7500 0.5000; neighbours 6 O at 1.95–1.97 Å
S ×8 at 0.3750 0.8750 0.8750; neighbours 4 O at 1.48 Å
O ×32 at 0.9811 0.8884 0.7279; neighbours 1 B at 1.37 Å, 1 Sb at 1.95 Å, 1 Na at 2.49 Å
O ×32 at 0.3120 0.9377 0.8164; neighbours 1 S at 1.48 Å, 2 Na at 2.31 Å
O ×32 at 0.0241 0.9750 0.8664; neighbours 1 B at 1.37 Å, 1 Sb at 1.95 Å, 1 Na at 2.41 Å
O ×32 at 0.1389 0.7763 0.7263; neighbours 1 B at 1.38 Å, 1 Sb at 1.97 Å, 2 Na at 2.44–2.54 Å
Volume 335.3 Å³ per formula unit, formation energy -58.54 eV per formula unit

---

## Relaxed crystal structure (±0.05 eV/atom)

TaFe2
Space group P6_3/mmc (No. 194), 12 atoms in the conventional cell
Cell: a = 4.821 Å, c = 7.855 Å
Ta ×4 at 0.6667 0.3333 0.4385
Fe ×6 at 0.3375 0.1688 0.7500
Fe ×2 at 0.0000 0.0000 0.0000
Volume 39.5 Å³ per formula unit, formation energy -0.166 eV/atom
Same arrangement of atoms: Na2Ba, NbMn2, HfFe2, PrRe2